Crystal structures (calculated, from a machine-learned potential, ±5 kJ/mol per atom)

### Li2Cr3FeO8
Space group P1 (No. 1), 28 atoms in the conventional cell
Cell: a = 5.099 Å, b = 7.576 Å, c = 7.593 Å, α = 95.06 °, β = 94.82 °, γ = 109.36 °
Li ×1 at 0.9972 0.9926 0.9974; neighbours 6 O at 2.03–2.22 Å
Li ×1 at 0.4899 0.4951 0.4883; neighbours 6 O at 2.01–2.26 Å
Li ×1 at 0.2580 0.2499 0.7556; neighbours 6 O at 2.05–2.24 Å
Li ×1 at 0.7629 0.7643 0.2586; neighbours 6 O at 1.99–2.27 Å
Cr ×1 at 0.5499 0.0690 0.1872; neighbours 6 O at 1.94–1.99 Å
Cr ×1 at 0.7045 0.1835 0.5632; neighbours 6 O at 1.93–1.97 Å
Cr ×1 at 0.0446 0.5651 0.6878; neighbours 6 O at 1.94–1.97 Å
Cr ×1 at 0.4524 0.9268 0.8100; neighbours 6 O at 1.83–1.98 Å
Cr ×1 at 0.2984 0.8199 0.4381; neighbours 6 O at 1.93–1.99 Å
Cr ×1 at 0.1958 0.6818 0.0625; neighbours 6 O at 1.94–1.99 Å
Fe ×1 at 0.8038 0.3149 0.9377; neighbours 6 O at 1.87–1.93 Å
Fe ×1 at 0.9458 0.4349 0.3119; neighbours 6 O at 1.88–1.92 Å
O ×1 at 0.4368 0.1495 0.9604; neighbours 1 Fe at 1.91 Å, 2 Cr at 1.98 Å, 2 Li at 2.06–2.22 Å
O ×1 at 0.3331 0.0325 0.6126; neighbours 3 Cr at 1.91–1.95 Å, 1 Li at 2.05 Å
O ×1 at 0.5868 0.2874 0.3553; neighbours 1 Fe at 1.88 Å, 2 Cr at 1.94–1.96 Å, 1 Li at 2.01 Å
O ×1 at 0.6766 0.3946 0.7232; neighbours 1 Fe at 1.92 Å, 2 Cr at 1.95–1.97 Å, 2 Li at 2.10–2.26 Å
O ×1 at 0.8226 0.5233 0.1051; neighbours 2 Fe at 1.90 Å, 1 Cr at 1.96 Å, 1 Li at 2.20 Å
O ×1 at 0.9197 0.6430 0.4640; neighbours 1 Fe at 1.92 Å, 2 Cr at 1.97–1.99 Å, 2 Li at 2.11–2.14 Å
O ×1 at 0.0807 0.7825 0.8550; neighbours 3 Cr at 1.93 Å, 1 Li at 2.03 Å
O ×1 at 0.8300 0.1046 0.7868; neighbours 1 Fe at 1.93 Å, 2 Cr at 1.97 Å, 2 Li at 2.12–2.14 Å
O ×1 at 0.1735 0.8975 0.2161; neighbours 3 Cr at 1.96 Å, 2 Li at 2.07–2.12 Å
O ×1 at 0.0749 0.3562 0.5267; neighbours 1 Fe at 1.92 Å, 2 Cr at 1.97 Å, 2 Li at 2.09–2.24 Å
O ×1 at 0.1613 0.4613 0.8951; neighbours 1 Fe at 1.87 Å, 2 Cr at 1.96 Å, 1 Li at 2.06 Å
O ×1 at 0.9247 0.2262 0.1440; neighbours 2 Fe at 1.89–1.91 Å, 1 Cr at 1.96 Å, 1 Li at 2.16 Å
O ×1 at 0.4231 0.7225 0.6513; neighbours 3 Cr at 1.83–1.98 Å, 1 Li at 2.17 Å
O ×1 at 0.3109 0.5976 0.2858; neighbours 1 Fe at 1.90 Å, 2 Cr at 1.97 Å, 2 Li at 2.06–2.27 Å
O ×1 at 0.5724 0.8541 0.0268; neighbours 3 Cr at 1.90–1.99 Å, 2 Li at 2.11–2.21 Å
O ×1 at 0.6696 0.9692 0.3934; neighbours 3 Cr at 1.93 Å, 1 Li at 1.99 Å
Volume 136.8 Å³ per formula unit, formation energy -2751 kJ/mol

### LiFe4B4O12
Space group P1 (No. 1), 42 atoms in the conventional cell
Cell: a = 5.136 Å, b = 8.902 Å, c = 10.011 Å, α = 89.05 °, β = 89.88 °, γ = 89.88 °
Li ×1 at 0.8424 0.8215 0.6673; neighbours 4 O at 1.90–2.12 Å
Li ×1 at 0.8074 0.8266 0.1738; neighbours 4 O at 1.93–2.11 Å
Fe ×1 at 0.8354 0.1677 0.6309; neighbours 5 O at 1.86–2.05 Å
Fe ×1 at 0.8170 0.4934 0.1245; neighbours 5 O at 1.92–2.02 Å
Fe ×1 at 0.6891 0.0027 0.8812; neighbours 5 O at 1.91–2.23 Å
Fe ×1 at 0.6623 0.3371 0.3743; neighbours 5 O at 1.83–2.07 Å
Fe ×1 at 0.3386 0.6556 0.6247; neighbours 5 O at 1.88–2.07 Å
Fe ×1 at 0.3295 0.0070 0.1276; neighbours 5 O at 1.83–2.06 Å
Fe ×1 at 0.1717 0.8426 0.3837; neighbours 5 O at 1.89–2.13 Å
Fe ×1 at 0.1710 0.5041 0.8788; neighbours 5 O at 1.82–2.03 Å
B ×1 at 0.8433 0.5035 0.6231; neighbours 3 O at 1.36–1.38 Å
B ×1 at 0.8399 0.1650 0.1306; neighbours 3 O at 1.34–1.40 Å
B ×1 at 0.6614 0.0073 0.3759; neighbours 3 O at 1.35–1.38 Å
B ×1 at 0.6632 0.3347 0.8765; neighbours 3 O at 1.34–1.39 Å
B ×1 at 0.3346 0.9959 0.6310; neighbours 3 O at 1.34–1.41 Å
B ×1 at 0.3197 0.6753 0.1271; neighbours 3 O at 1.36–1.40 Å
B ×1 at 0.1580 0.5012 0.3730; neighbours 3 O at 1.34–1.40 Å
B ×1 at 0.1918 0.8287 0.8739; neighbours 3 O at 1.35–1.40 Å
O ×1 at 0.9060 0.4979 0.3204; neighbours 1 B at 1.40 Å, 2 Fe at 1.97–2.02 Å
O ×1 at 0.9340 0.8443 0.8524; neighbours 1 B at 1.35 Å, 1 Fe at 1.91 Å, 1 Li at 1.93 Å
O ×1 at 0.7791 0.2103 0.8219; neighbours 1 B at 1.38 Å, 2 Fe at 1.98 Å
O ×1 at 0.7542 0.1369 0.4331; neighbours 1 B at 1.38 Å, 2 Fe at 1.93–2.05 Å
O ×1 at 0.8127 0.8845 0.3609; neighbours 1 B at 1.35 Å, 1 Fe at 1.89 Å, 1 Li at 1.95 Å
O ×1 at 0.8226 0.4435 0.9320; neighbours 1 B at 1.39 Å, 2 Fe at 1.94–1.99 Å
O ×1 at 0.7017 0.6323 0.6206; neighbours 1 B at 1.36 Å, 1 Fe at 1.88 Å, 1 Li at 1.90 Å
O ×1 at 0.7012 0.0379 0.0917; neighbours 1 B at 1.40 Å, 2 Fe at 1.96–2.14 Å, 1 Li at 2.11 Å
O ×1 at 0.7508 0.3728 0.5696; neighbours 1 B at 1.38 Å, 2 Fe at 1.96–2.04 Å
O ×1 at 0.7011 0.2897 0.1733; neighbours 1 B at 1.39 Å, 2 Fe at 1.96–2.07 Å
O ×1 at 0.5824 0.6607 0.1333; neighbours 1 B at 1.36 Å, 1 Fe at 1.92 Å, 1 Li at 1.93 Å
O ×1 at 0.5981 0.9913 0.6634; neighbours 1 B at 1.39 Å, 1 Li at 1.96 Å, 2 Fe at 2.01–2.23 Å
O ×1 at 0.4087 0.0051 0.3287; neighbours 1 B at 1.38 Å, 2 Fe at 1.96–2.06 Å
O ×1 at 0.4046 0.3507 0.8782; neighbours 1 B at 1.34 Å, 1 Fe at 1.82 Å
O ×1 at 0.3186 0.7004 0.8264; neighbours 1 B at 1.40 Å, 2 Fe at 1.97–2.07 Å
O ×1 at 0.2361 0.6315 0.4348; neighbours 1 B at 1.38 Å, 2 Fe at 1.97–1.99 Å
O ×1 at 0.3158 0.3823 0.3646; neighbours 1 B at 1.34 Å, 1 Fe at 1.83 Å
O ×1 at 0.3372 0.9343 0.9391; neighbours 1 B at 1.38 Å, 2 Fe at 1.99 Å
O ×1 at 0.1635 0.5660 0.0729; neighbours 1 B at 1.38 Å, 2 Fe at 1.96–2.03 Å
O ×1 at 0.1865 0.1189 0.6394; neighbours 1 B at 1.34 Å, 1 Fe at 1.86 Å
O ×1 at 0.2199 0.8614 0.5878; neighbours 1 B at 1.41 Å, 2 Fe at 1.96–2.07 Å, 1 Li at 2.12 Å
O ×1 at 0.1925 0.8020 0.1753; neighbours 1 B at 1.40 Å, 1 Li at 1.99 Å, 2 Fe at 2.01–2.13 Å
O ×1 at 0.1000 0.1647 0.1262; neighbours 1 B at 1.34 Å, 1 Fe at 1.83 Å
O ×1 at 0.0884 0.5023 0.6805; neighbours 1 B at 1.38 Å, 2 Fe at 1.95–2.03 Å
Volume 228.8 Å³ per formula unit, formation energy -4326 kJ/mol

### MnAlW2O8
Space group P2 (No. 3), 24 atoms in the conventional cell
Cell: a = 4.980 Å, b = 5.566 Å, c = 9.121 Å, β = 91.24 °
Mn ×1 at 0.5000 0.3390 0.0000; neighbours 6 O at 2.02–2.18 Å
Mn ×1 at 0.0000 0.6494 0.5000; neighbours 6 O at 2.07–2.17 Å
Al ×1 at 0.0000 0.6691 0.0000; neighbours 6 O at 1.88–1.97 Å
Al ×1 at 0.5000 0.3288 0.5000; neighbours 6 O at 1.85–2.03 Å
W ×2 at 0.4947 0.8322 0.2485; neighbours 6 O at 1.82–2.09 Å
W ×2 at 0.9952 0.1740 0.2504; neighbours 6 O at 1.81–2.11 Å
O ×2 at 0.1248 0.3994 0.8789; neighbours 1 W at 1.81 Å, 1 Al at 1.97 Å, 1 Mn at 2.18 Å
O ×2 at 0.3733 0.6059 0.6250; neighbours 1 W at 1.82 Å, 1 Al at 2.03 Å, 1 Mn at 2.17 Å
O ×2 at 0.1810 0.8852 0.3566; neighbours 2 W at 1.89–2.08 Å, 1 Mn at 2.07 Å
O ×2 at 0.3289 0.1142 0.1441; neighbours 2 W at 1.97–2.00 Å, 1 Mn at 2.02 Å
O ×2 at 0.6776 0.6428 0.8891; neighbours 1 W at 1.84 Å, 1 Al at 1.88 Å, 1 Mn at 2.17 Å
O ×2 at 0.8163 0.3586 0.6087; neighbours 1 Al at 1.85 Å, 1 W at 1.88 Å, 1 Mn at 2.12 Å
O ×2 at 0.1756 0.8824 0.8654; neighbours 1 Al at 1.93 Å, 2 W at 1.98–2.11 Å
O ×2 at 0.3284 0.1122 0.6314; neighbours 1 Al at 1.91 Å, 2 W at 1.99–2.09 Å
Volume 126.4 Å³ per formula unit, formation energy -2778 kJ/mol

### MgTi4O8
Space group R-3m (No. 166), 39 atoms in the conventional cell
Cell: a = 5.965 Å, c = 14.138 Å
Mg ×3 at 0.0000 0.0000 0.0000; neighbours 6 O at 2.13 Å
Ti ×9 at 0.8333 0.1667 0.6667; neighbours 6 O at 1.97 Å
Ti ×3 at 0.0000 0.0000 0.5000; neighbours 6 O at 2.05 Å
O ×18 at 0.3571 0.1785 0.9242; neighbours 3 Ti at 1.98–2.05 Å, 1 Mg at 2.13 Å
O ×6 at 0.0000 0.0000 0.7349; neighbours 3 Ti at 1.97 Å
Volume 145.2 Å³ per formula unit, formation energy -3875 kJ/mol

### TbAgSn
Space group P-6m2 (No. 187), 3 atoms in the conventional cell
Cell: a = 4.717 Å, c = 3.551 Å
Tb ×1 at 0.6667 0.3333 0.5000; neighbours 6 Sn at 3.25 Å, 6 Ag at 3.25 Å, 8 Tb at 3.55–4.72 Å
Ag ×1 at 0.0000 0.0000 0.0000; neighbours 3 Sn at 2.72 Å, 6 Tb at 3.25 Å, 2 Ag at 3.55 Å
Sn ×1 at 0.3333 0.6667 0.0000; neighbours 3 Ag at 2.72 Å, 6 Tb at 3.25 Å
Volume 68.4 Å³ per formula unit, formation energy -180 kJ/mol

### Ta2O7
Space group Cm (No. 8), 36 atoms in the conventional cell
Cell: a = 12.945 Å, b = 7.519 Å, c = 7.378 Å, β = 122.99 °
Ta ×4 at 0.8858 0.2656 0.3863; neighbours 6 O at 1.87–2.14 Å
Ta ×2 at 0.1106 0.5000 0.8595; neighbours 6 O at 1.85–2.11 Å
Ta ×2 at 0.1158 0.5000 0.3776; neighbours 6 O at 1.89–2.05 Å
O ×2 at 0.8173 0.5000 0.3304; neighbours 2 Ta at 1.91 Å
O ×2 at 0.1807 0.5000 0.6773; neighbours 2 Ta at 1.89–1.99 Å
O ×4 at 0.9973 0.3167 0.6797; neighbours 2 Ta at 1.87–1.92 Å
O ×4 at 0.0028 0.6935 0.3082; neighbours 2 Ta at 1.92 Å
O ×2 at 0.4199 0.5000 0.4361; neighbours 2 Ta at 2.04 Å
O ×2 at 0.0749 0.5000 0.0706; neighbours 2 Ta at 1.85–2.03 Å
O ×4 at 0.2418 0.6906 0.0663; neighbours 2 Ta at 2.11–2.14 Å
O ×4 at 0.2584 0.3433 0.4251; neighbours 2 Ta at 2.00–2.05 Å
O ×2 at 0.4995 0.5000 0.9711
O ×2 at 0.7592 0.5000 0.7963
Volume 150.6 Å³ per formula unit, formation energy -1472 kJ/mol

### Ce2PdGa12
Space group P4/nbm (No. 125), 30 atoms in the conventional cell, origin choice 2
Cell: a = 6.063 Å, c = 15.389 Å
Ce ×4 at 0.7500 0.2500 0.2459; neighbours 16 Ga at 3.17–3.98 Å, 1 Pd at 3.78 Å, 4 Ce at 4.29 Å
Ga ×4 at 0.7500 0.7500 0.3432; neighbours 5 Ga at 2.43–2.61 Å, 4 Ce at 3.38 Å
Ga ×8 at 0.9996 0.0004 0.9116; neighbours 2 Pd at 2.54 Å, 7 Ga at 2.61–3.03 Å, 2 Ce at 3.23 Å
Ga ×8 at 0.0771 0.9229 0.5705; neighbours 6 Ga at 2.54–3.02 Å, 2 Ce at 3.19–3.98 Å
Ga ×4 at 0.7500 0.7500 0.8146; neighbours 5 Ga at 2.43–2.61 Å, 4 Ce at 3.17 Å
Pd ×2 at 0.7500 0.2500 0.0000; neighbours 8 Ga at 2.54 Å, 2 Ce at 3.78 Å
Volume 282.9 Å³ per formula unit, formation energy -763 kJ/mol

### Cs3Ag2Sb3S8
Space group P2_1/m (No. 11), 32 atoms in the conventional cell
Cell: a = 10.402 Å, b = 7.212 Å, c = 12.682 Å, β = 102.00 °
Cs ×2 at 0.4510 0.2500 0.3410; neighbours 9 S at 3.51–3.99 Å
Cs ×2 at 0.5809 0.2500 0.9278; neighbours 9 S at 3.44–3.77 Å
Cs ×2 at 0.1451 0.2500 0.5569; neighbours 10 S at 3.62–4.10 Å
Ag ×4 at 0.8687 0.5265 0.8930; neighbours 4 S at 2.49–2.79 Å
Sb ×2 at 0.1328 0.7500 0.7890; neighbours 3 S at 2.47–2.49 Å
Sb ×2 at 0.1773 0.2500 0.8865; neighbours 3 S at 2.39–2.49 Å
Sb ×2 at 0.7639 0.2500 0.6217; neighbours 4 S at 2.31–2.34 Å
S ×2 at 0.0857 0.7500 0.9724; neighbours 1 Sb at 2.47 Å, 4 Ag at 2.60–2.79 Å, 1 Cs at 3.44 Å
S ×4 at 0.3005 0.4986 0.8137; neighbours 2 Sb at 2.49 Å, 4 Cs at 3.47–3.99 Å
S ×2 at 0.3114 0.2500 0.0644; neighbours 1 Sb at 2.39 Å, 2 Ag at 2.61 Å, 4 Cs at 3.51–3.77 Å
S ×4 at 0.8762 0.5145 0.6985; neighbours 1 Sb at 2.34 Å, 1 Ag at 2.49 Å, 3 Cs at 3.62–4.10 Å
S ×2 at 0.5464 0.2500 0.6384; neighbours 1 Sb at 2.32 Å, 5 Cs at 3.61–4.09 Å
S ×2 at 0.7917 0.2500 0.4453; neighbours 1 Sb at 2.31 Å, 4 Cs at 3.52–3.67 Å
Volume 465.3 Å³ per formula unit, formation energy -1084 kJ/mol